## Lowest-energy products of mixtures of solids, 0 K (computed, from a machine-learned potential)

MoS2 + ThS2: no products of lower energy found
2 RhBr3 + 3 Mg -> 2 Rh + 3 MgBr2   -1134 ± 20 kJ/mol
2 PbO + Tc -> 2 Pb + TcO2   -14 ± 10 kJ/mol
Tl2S + CaS: no products of lower energy found
Ce2O3 + Ta2O5 -> 2 CeTaO4   -209 ± 19 kJ/mol
3 TlCl + 3 CCl4 -> C + 2 CCl3 + 3 TlCl3   -128 ± 40 kJ/mol
Sb2S3 + GeS2: no products of lower energy found
RhI3 + PbI2: no products of lower energy found

4 IrSe2 + 4 Sn -> Sn3Ir2Se3 + SnIr2Se5   -74 ± 14 kcal/mol
AsCl3 + PbCl2: no products of lower energy found
3 SrO + 2 Sm -> 3 Sr + Sm2O3   -9 ± 4 kcal/mol
ZrTe2 + Y2Te3: no products of lower energy found
5 Co2S3 + Sb2S3 -> 8 CoS2 + 2 CoSbS   -9 ± 16 kcal/mol
Lu2Te3 + PtTe2: no products of lower energy found

CrCl3 + ErCl3: no products of lower energy found
As2Te3 + ZrTe2 -> 2 As + ZrTe5   -7 ± 7 kcal/mol

Ce2Te3 + 3 Ba -> 2 Ce + 3 BaTe   -87 ± 7 kcal/mol
3 Np2O5 + 10 Y -> 6 Np + 5 Y2O3   -739 ± 14 kcal/mol